Relaxed crystal structures (calculated, machine-learned potential, ±1.2 kcal/mol per atom)

### Y2Cu3
Space group Immm (No. 71), 10 atoms in the conventional cell
Cell: a = 4.321 Å, b = 5.247 Å, c = 8.347 Å
Y ×4 at 0.0000 0.0000 0.3000
Cu ×2 at 0.5000 0.0000 0.0000
Cu ×4 at 0.5000 0.2375 0.5000
Volume 94.6 Å³ per formula unit, formation energy −22 kcal/mol

### Y2CuZn
Space group Fm-3m (No. 225), 16 atoms in the conventional cell
Cell: a = 7.031 Å
Y ×8 at 0.2500 0.7500 0.7500
Zn ×4 at 0.0000 0.0000 0.0000
Cu ×4 at 0.0000 0.5000 0.0000
Volume 86.9 Å³ per formula unit, formation energy −25 kcal/mol

### YbCu2
Space group P6_3/mmc (No. 194), 12 atoms in the conventional cell
Cell: a = 5.218 Å, c = 8.557 Å
Yb ×4 at 0.3333 0.6667 0.4401
Cu ×2 at 0.0000 0.0000 0.5000
Cu ×6 at 0.8349 0.1651 0.2500
Volume 50.4 Å³ per formula unit, formation energy −8 kcal/mol